Relaxed crystal structures (computed, from a machine-learned potential, ±1.2 kcal/mol per atom)

Nd3Ni7P5
Space group Pm (No. 6), 60 atoms in the conventional cell
Cell: a = 16.457 Å, b = 3.855 Å, c = 16.471 Å, β = 119.91 °
Nd ×1 at 0.4414 0.5000 0.6172; neighbours 7 P at 2.95–3.61 Å, 8 Ni at 2.99–3.12 Å, 6 Nd at 3.85–3.98 Å
Nd ×1 at 0.1762 0.5000 0.5589; neighbours 7 P at 2.95–3.62 Å, 8 Ni at 2.98–3.13 Å, 6 Nd at 3.85–3.98 Å
Nd ×1 at 0.3833 0.5000 0.8243; neighbours 7 P at 2.95–3.62 Å, 8 Ni at 2.99–3.12 Å, 6 Nd at 3.85–3.98 Å
Nd ×1 at 0.5592 0.0000 0.3835; neighbours 7 P at 2.97–3.61 Å, 8 Ni at 2.99–3.08 Å, 6 Nd at 3.85–3.98 Å
Nd ×1 at 0.8240 0.0000 0.4404; neighbours 7 P at 2.96–3.61 Å, 8 Ni at 2.99–3.11 Å, 6 Nd at 3.85–3.98 Å
Nd ×1 at 0.6166 0.0000 0.1754; neighbours 7 P at 2.97–3.61 Å, 8 Ni at 2.99–3.09 Å, 6 Nd at 3.85–3.98 Å
Nd ×1 at 0.6467 0.5000 0.8799; neighbours 8 P at 2.91–3.63 Å, 9 Ni at 2.98–3.10 Å, 4 Nd at 3.85–3.96 Å
Nd ×1 at 0.2341 0.5000 0.3540; neighbours 8 P at 2.91–3.64 Å, 9 Ni at 2.98–3.10 Å, 4 Nd at 3.85–3.96 Å
Nd ×1 at 0.1206 0.5000 0.7642; neighbours 8 P at 2.94–3.74 Å, 10 Ni at 2.96–3.15 Å, 4 Nd at 3.85–3.92 Å
Nd ×1 at 0.3539 0.0000 0.1210; neighbours 8 P at 2.94–3.68 Å, 10 Ni at 2.97–3.10 Å, 4 Nd at 3.85–3.95 Å
Nd ×1 at 0.7663 0.0000 0.6473; neighbours 8 P at 2.98–3.69 Å, 10 Ni at 3.00–3.10 Å, 4 Nd at 3.85–3.97 Å
Nd ×1 at 0.8804 0.0000 0.2327; neighbours 10 Ni at 2.96–3.10 Å, 8 P at 2.98–3.68 Å, 4 Nd at 3.85–3.97 Å
Ni ×1 at 0.6584 0.5000 0.7001; neighbours 4 P at 2.31–2.37 Å, 4 Ni at 2.67–2.80 Å, 4 Nd at 3.03–3.12 Å
Ni ×1 at 0.0415 0.5000 0.3416; neighbours 4 P at 2.32–2.36 Å, 4 Ni at 2.67–2.78 Å, 4 Nd at 3.04–3.13 Å
Ni ×1 at 0.3012 0.5000 0.9591; neighbours 4 P at 2.32–2.35 Å, 4 Ni at 2.69–2.78 Å, 4 Nd at 3.04–3.12 Å
Ni ×1 at 0.3452 0.0000 0.3029; neighbours 4 P at 2.29–2.34 Å, 4 Ni at 2.76–2.78 Å, 4 Nd at 3.05–3.08 Å
Ni ×1 at 0.9583 0.0000 0.6560; neighbours 4 P at 2.31–2.35 Å, 4 Ni at 2.70–2.77 Å, 4 Nd at 3.05–3.11 Å
Ni ×1 at 0.6979 0.0000 0.0423; neighbours 4 P at 2.29–2.34 Å, 4 Ni at 2.76–2.78 Å, 4 Nd at 3.05–3.09 Å
Ni ×1 at 0.8280 0.5000 0.0665; neighbours 4 P at 2.30–2.38 Å, 4 Ni at 2.58–2.76 Å, 3 Nd at 3.03–3.10 Å
Ni ×1 at 0.2391 0.5000 0.1728; neighbours 4 P at 2.26–2.38 Å, 4 Ni at 2.63–2.76 Å, 3 Nd at 3.03–3.10 Å
Ni ×1 at 0.9263 0.5000 0.7518; neighbours 4 P at 2.28–2.36 Å, 5 Ni at 2.44–2.70 Å, 3 Nd at 3.02–3.10 Å
Ni ×1 at 0.1739 0.0000 0.9257; neighbours 4 P at 2.26–2.38 Å, 5 Ni at 2.44–2.69 Å, 3 Nd at 3.04–3.10 Å
Ni ×1 at 0.7523 0.0000 0.8247; neighbours 4 P at 2.28–2.33 Å, 3 Ni at 2.44–2.67 Å, 3 Nd at 3.02–3.04 Å
Ni ×1 at 0.0742 0.0000 0.2496; neighbours 4 P at 2.27–2.34 Å, 3 Ni at 2.42–2.67 Å, 3 Nd at 3.01–3.06 Å
Ni ×1 at 0.5640 0.5000 0.0128; neighbours 4 P at 2.29–2.34 Å, 4 Ni at 2.74–2.78 Å, 4 Nd at 3.05–3.10 Å
Ni ×1 at 0.4492 0.5000 0.4364; neighbours 4 P at 2.29–2.33 Å, 4 Ni at 2.74–2.78 Å, 4 Nd at 3.04–3.10 Å
Ni ×1 at 0.9865 0.5000 0.5514; neighbours 4 P at 2.29–2.35 Å, 4 Ni at 2.76 Å, 4 Nd at 3.05–3.07 Å
Ni ×1 at 0.4348 0.0000 0.9869; neighbours 4 P at 2.29–2.34 Å, 4 Ni at 2.74–2.78 Å, 4 Nd at 3.05–3.10 Å
Ni ×1 at 0.5522 0.0000 0.5653; neighbours 4 P at 2.29–2.34 Å, 4 Ni at 2.74–2.80 Å, 4 Nd at 3.05–3.08 Å
Ni ×1 at 0.0132 0.0000 0.4467; neighbours 4 P at 2.29–2.34 Å, 4 Ni at 2.76–2.78 Å, 4 Nd at 3.06–3.09 Å
Ni ×1 at 0.7730 0.5000 0.2819; neighbours 3 P at 2.26–2.29 Å, 6 Nd at 2.99–3.01 Å
Ni ×1 at 0.5090 0.5000 0.2267; neighbours 3 P at 2.26–2.29 Å, 6 Nd at 2.97–3.01 Å
Ni ×1 at 0.7169 0.5000 0.4898; neighbours 3 P at 2.26–2.29 Å, 6 Nd at 2.99 Å
Ni ×1 at 0.2267 0.0000 0.7164; neighbours 3 P at 2.26–2.28 Å, 6 Nd at 2.96–3.00 Å
Ni ×1 at 0.4907 0.0000 0.7737; neighbours 3 P at 2.26–2.29 Å, 6 Nd at 2.98–3.00 Å
Ni ×1 at 0.2836 0.0000 0.5100; neighbours 3 P at 2.25–2.29 Å, 6 Nd at 2.98–3.00 Å
Ni ×1 at 0.0547 0.5000 0.9139; neighbours 3 P at 2.16–2.39 Å, 7 Ni at 2.44–2.81 Å, 1 Nd at 3.15 Å
Ni ×1 at 0.1422 0.0000 0.0553; neighbours 3 P at 2.19–2.35 Å, 5 Ni at 2.44–2.81 Å, 1 Nd at 3.09 Å
Ni ×1 at 0.9146 0.0000 0.8584; neighbours 3 P at 2.16–2.35 Å, 5 Ni at 2.44–2.79 Å, 1 Nd at 3.10 Å
Ni ×1 at 0.9421 0.0000 0.0916; neighbours 3 P at 2.18–2.31 Å, 3 Ni at 2.42–2.58 Å, 1 Nd at 2.96 Å
P ×1 at 0.6663 0.5000 0.3327; neighbours 3 Ni at 2.29 Å, 6 Nd at 3.00 Å
P ×1 at 0.3338 0.0000 0.6669; neighbours 3 Ni at 2.28 Å, 6 Nd at 2.99 Å
P ×1 at 0.9851 0.5000 0.1807; neighbours 6 Ni at 2.31–2.34 Å, 3 Nd at 2.98–3.64 Å
P ×1 at 0.2013 0.5000 0.0205; neighbours 7 Ni at 2.16–2.38 Å, 3 Nd at 2.94–3.74 Å
P ×1 at 0.8201 0.5000 0.8047; neighbours 6 Ni at 2.31–2.35 Å, 3 Nd at 2.99–3.63 Å
P ×1 at 0.0200 0.0000 0.8166; neighbours 7 Ni at 2.16–2.39 Å, 3 Nd at 2.94–3.69 Å
P ×1 at 0.7965 0.0000 0.9795; neighbours 5 Ni at 2.18–2.32 Å, 3 Nd at 2.91–3.68 Å
P ×1 at 0.1838 0.0000 0.2039; neighbours 5 Ni at 2.19–2.32 Å, 3 Nd at 2.91–3.68 Å
P ×1 at 0.7229 0.5000 0.1263; neighbours 5 Ni at 2.27–2.38 Å, 5 Nd at 2.97–3.60 Å
P ×1 at 0.4041 0.5000 0.2778; neighbours 5 Ni at 2.27–2.38 Å, 5 Nd at 2.97–3.59 Å
P ×1 at 0.8718 0.5000 0.5944; neighbours 5 Ni at 2.26–2.32 Å, 5 Nd at 2.96–3.63 Å
P ×1 at 0.2774 0.0000 0.8719; neighbours 5 Ni at 2.26–2.32 Å, 5 Nd at 2.95–3.64 Å
P ×1 at 0.5949 0.0000 0.7224; neighbours 5 Ni at 2.26–2.32 Å, 5 Nd at 2.95–3.60 Å
P ×1 at 0.1285 0.0000 0.4059; neighbours 5 Ni at 2.26–2.32 Å, 5 Nd at 2.95–3.63 Å
P ×1 at 0.9278 0.5000 0.3890; neighbours 5 Ni at 2.26–2.36 Å, 5 Nd at 2.96–3.62 Å
P ×1 at 0.4614 0.5000 0.0721; neighbours 5 Ni at 2.26–2.35 Å, 5 Nd at 2.97–3.62 Å
P ×1 at 0.6109 0.5000 0.5387; neighbours 5 Ni at 2.26–2.37 Å, 5 Nd at 2.97–3.61 Å
P ×1 at 0.0717 0.0000 0.6088; neighbours 5 Ni at 2.27–2.35 Å, 5 Nd at 2.96–3.61 Å
P ×1 at 0.5385 0.0000 0.9282; neighbours 5 Ni at 2.26–2.34 Å, 5 Nd at 2.97–3.61 Å
P ×1 at 0.3902 0.0000 0.4621; neighbours 5 Ni at 2.25–2.34 Å, 5 Nd at 2.97–3.61 Å
Volume 226.4 Å³ per formula unit, formation energy −350 kcal/mol

---

PmDy3
Space group I4/mmm (No. 139), 8 atoms in the conventional cell
Cell: a = 4.981 Å, c = 9.946 Å
Pm ×2 at 0.5000 0.5000 0.5000; neighbours 12 Dy at 3.52 Å
Dy ×4 at 0.5000 0.0000 0.7500; neighbours 4 Pm at 3.52 Å, 8 Dy at 3.52 Å
Dy ×2 at 0.5000 0.5000 0.0000; neighbours 8 Dy at 3.52 Å, 4 Pm at 3.52 Å
Volume 123.4 Å³ per formula unit, formation energy 2 kcal/mol
Same arrangement of atoms: KCa3, La3Nd, Ni3Au, LiIn3

---

LiSnP4O12
Space group C2/c (No. 15), 72 atoms in the conventional cell
Cell: a = 12.068 Å, b = 8.515 Å, c = 9.821 Å, β = 119.50 °
Li ×4 at 0.7500 0.2500 0.5000; neighbours 6 O at 1.99–2.17 Å
Sn ×4 at 0.0000 0.9500 0.2500; neighbours 6 O at 2.17–2.25 Å
P ×8 at 0.3036 0.9982 0.7999; neighbours 4 O at 1.46–1.61 Å
P ×8 at 0.0050 0.7238 0.9717; neighbours 4 O at 1.49–1.58 Å
O ×8 at 0.2683 0.9092 0.6578; neighbours 1 P at 1.46 Å, 1 Li at 1.99 Å
O ×8 at 0.9529 0.7494 0.0807; neighbours 1 P at 1.50 Å, 1 Li at 2.17 Å, 1 Sn at 2.25 Å
O ×8 at 0.9043 0.6326 0.8204; neighbours 2 P at 1.58–1.61 Å
O ×8 at 0.0485 0.8652 0.9224; neighbours 1 P at 1.49 Å, 1 Sn at 2.17 Å
O ×8 at 0.7022 0.4221 0.3219; neighbours 1 P at 1.50 Å, 1 Li at 2.13 Å, 1 Sn at 2.19 Å
O ×8 at 0.1197 0.6040 0.0440; neighbours 2 P at 1.58–1.60 Å
Volume 219.6 Å³ per formula unit, formation energy −953 kcal/mol

* * *

Relaxed crystal structures (±5 kJ/mol per atom)

### ErLuRu2
Space group Fm-3m (No. 225), 16 atoms in the conventional cell
Cell: a = 6.645 Å
Er ×4 at 0.0000 0.0000 0.5000
Lu ×4 at 0.0000 0.0000 0.0000
Ru ×8 at 0.2500 0.7500 0.7500
Volume 73.4 Å³ per formula unit, formation energy -147 kJ/mol

### Li4Mn3O6F
Space group C2/m (No. 12), 28 atoms in the conventional cell
Cell: a = 9.016 Å, b = 4.426 Å, c = 6.239 Å, β = 97.76 °
Li ×4 at 0.9309 0.0000 0.7920
Li ×4 at 0.7170 0.5000 0.6383
Mn ×2 at 0.0000 0.5000 0.5000
Mn ×4 at 0.6471 0.0000 0.9292
O ×4 at 0.6991 0.0000 0.6407
O ×4 at 0.9407 0.5000 0.7892
O ×4 at 0.6546 0.5000 0.9374
F ×2 at 0.0000 0.0000 0.5000
Volume 123.3 Å³ per formula unit, formation energy -3103 kJ/mol

### Sr24Ni19O54
Space group P1 (No. 1), 97 atoms in the conventional cell
Cell: a = 9.447 Å, b = 9.461 Å, c = 15.520 Å, α = 89.50 °, β = 89.97 °, γ = 60.07 °
Sr: neighbours 8 to 10 O at 2.38–3.15 Å
Ni: neighbours 4 to 6 O at 1.83–2.30 Å, 0 to 1 Ni at 2.20 Å
O: neighbours 1 to 3 Ni at 1.83–2.30 Å, 4 Sr at 2.38–3.15 Å
Volume 1202.0 Å³ per formula unit, formation energy -19936 kJ/mol

### HoTi2Ga4
Space group I4/mmm (No. 139), 14 atoms in the conventional cell
Cell: a = 6.700 Å, c = 5.449 Å
Ho ×2 at 0.5000 0.5000 0.5000
Ti ×4 at 0.0000 0.5000 0.2500
Ga ×8 at 0.3030 0.3030 0.0000
Volume 122.3 Å³ per formula unit, formation energy -409 kJ/mol

### Tb2ReC2
Space group Pnma (No. 62), 20 atoms in the conventional cell
Cell: a = 6.536 Å, b = 5.114 Å, c = 9.851 Å
Tb ×4 at 0.3169 0.7500 0.5547
Tb ×4 at 0.9676 0.7500 0.2826
Re ×4 at 0.7783 0.7500 0.6341
C ×4 at 0.6776 0.7500 0.4506
C ×4 at 0.5448 0.7500 0.7594
Volume 82.3 Å³ per formula unit, formation energy -227 kJ/mol

### BaO
Space group P1 (No. 1), 100 atoms in the conventional cell
Cell: a = 12.832 Å, b = 13.518 Å, c = 13.714 Å, α = 90.88 °, β = 91.05 °, γ = 93.93 °
Ba: neighbours 4 to 6 O at 2.39–3.60 Å
O: neighbours 4 to 6 Ba at 2.39–3.60 Å
Volume 47.5 Å³ per formula unit, formation energy -513 kJ/mol